## Crystal structures (computed, machine-learned potential, ±0.05 eV/atom)

Ce7Pd4Ge2
Space group P2_1/c (No. 14), 52 atoms in the conventional cell
Cell: a = 7.892 Å, b = 15.970 Å, c = 11.593 Å, β = 118.56 °
Ce ×4 at 0.3848 0.6442 0.9866; neighbours 4 Pd at 2.71–3.06 Å, 2 Ge at 3.26–3.48 Å, 11 Ce at 3.27–5.08 Å
Ce ×4 at 0.2899 0.3586 0.6351; neighbours 6 Pd at 3.01–4.09 Å, 2 Ge at 3.18–3.51 Å, 11 Ce at 3.21–4.95 Å
Ce ×4 at 0.0649 0.5830 0.6680; neighbours 4 Pd at 2.81–3.47 Å, 2 Ge at 3.04–3.07 Å, 11 Ce at 3.32–4.71 Å
Ce ×4 at 0.3461 0.4624 0.3330; neighbours 5 Pd at 2.86–3.58 Å, 1 Ge at 2.97 Å, 11 Ce at 3.09–5.08 Å
Ce ×4 at 0.8338 0.1812 0.1521; neighbours 4 Pd at 2.83–4.26 Å, 3 Ge at 3.03–3.25 Å, 11 Ce at 3.27–4.56 Å
Ce ×4 at 0.8354 0.9315 0.5353; neighbours 5 Pd at 3.04–3.53 Å, 2 Ge at 3.14–3.17 Å, 11 Ce at 3.54–4.95 Å
Ce ×4 at 0.5305 0.3048 0.2852; neighbours 2 Ge at 3.08–3.15 Å, 8 Ce at 3.09–4.00 Å, 5 Pd at 3.11–4.11 Å
Ge ×4 at 0.0819 0.3292 0.1638; neighbours 1 Ge at 2.54 Å, 1 Pd at 2.63 Å, 7 Ce at 2.97–3.51 Å
Ge ×4 at 0.0518 0.7402 0.0601; neighbours 1 Ge at 2.54 Å, 2 Pd at 2.65–2.71 Å, 7 Ce at 3.07–3.48 Å
Pd ×4 at 0.7488 0.7486 0.6086; neighbours 2 Ge at 2.63–2.71 Å, 10 Ce at 3.05–4.26 Å
Pd ×4 at 0.7234 0.1086 0.3290; neighbours 1 Ge at 2.65 Å, 7 Ce at 2.71–3.53 Å, 1 Pd at 2.89 Å
Pd ×4 at 0.4409 0.9941 0.3304; neighbours 2 Pd at 2.89–3.19 Å, 8 Ce at 2.92–3.44 Å
Pd ×4 at 0.7580 0.0311 0.9802; neighbours 8 Ce at 2.81–4.09 Å, 1 Pd at 3.19 Å
Volume 320.8 Å³ per formula unit, formation energy −0.626 eV/atom

Ba2CuSn2F14
Space group C2/c (No. 15), 76 atoms in the conventional cell
Cell: a = 14.181 Å, b = 5.275 Å, c = 15.282 Å, β = 92.46 °
Ba ×8 at 0.3182 0.4316 0.8752; neighbours 12 F at 2.54–3.45 Å
Cu ×4 at 0.0000 0.5000 0.5000; neighbours 4 F at 1.81–2.04 Å
Sn ×8 at 0.3808 0.4768 0.6276; neighbours 6 F at 1.91–2.00 Å
F ×8 at 0.0086 0.9330 0.1585; neighbours 1 Sn at 1.91 Å, 1 Ba at 2.63 Å
F ×8 at 0.3632 0.2159 0.0539; neighbours 1 Sn at 1.98 Å, 2 Ba at 2.94–3.00 Å
F ×8 at 0.2490 0.9056 0.9181; neighbours 1 Sn at 1.98 Å, 3 Ba at 2.78–3.45 Å
F ×8 at 0.4398 0.0800 0.8968; neighbours 1 Cu at 1.81 Å, 1 Ba at 2.54 Å
F ×8 at 0.3201 0.6710 0.7202; neighbours 1 Sn at 1.97 Å, 2 Ba at 2.69–2.76 Å
F ×8 at 0.3677 0.1854 0.7016; neighbours 1 Sn at 1.92 Å, 2 Ba at 3.06–3.14 Å
F ×8 at 0.0811 0.1855 0.4835; neighbours 1 Sn at 2.00 Å, 1 Cu at 2.04 Å, 1 Ba at 2.87 Å
Volume 285.5 Å³ per formula unit, formation energy −3.047 eV/atom

CaDyFe4O12
Space group Amm2 (No. 38), 36 atoms in the conventional cell
Cell: a = 7.002 Å, b = 7.063 Å, c = 8.002 Å
Ca ×2 at 0.5000 0.5000 0.9963; neighbours 12 O at 2.32–3.04 Å
Dy ×2 at 0.0000 0.5000 0.4955; neighbours 12 O at 2.27–3.09 Å
Fe ×8 at 0.2515 0.7499 0.2288; neighbours 6 O at 1.74–2.27 Å
O ×8 at 0.2412 0.7525 0.0119; neighbours 2 Fe at 1.74–2.27 Å, 1 Dy at 2.43 Å, 1 Ca at 2.55 Å
O ×4 at 0.1804 0.5000 0.7478; neighbours 2 Fe at 1.84 Å, 1 Dy at 2.38 Å, 1 Ca at 2.99 Å
O ×4 at 0.3153 0.5000 0.2560; neighbours 2 Fe at 1.83 Å, 1 Ca at 2.45 Å, 1 Dy at 2.92 Å
O ×4 at 0.0000 0.6868 0.2651; neighbours 2 Fe at 1.84 Å, 2 Dy at 2.27–3.09 Å
O ×4 at 0.5000 0.3135 0.7573; neighbours 2 Fe at 1.81 Å, 2 Ca at 2.32–3.04 Å
Volume 197.9 Å³ per formula unit, formation energy −1.597 eV/atom

PrYIn2
Space group Fm-3m (No. 225), 16 atoms in the conventional cell
Cell: a = 7.560 Å
Pr ×4 at 0.0000 0.5000 0.0000; neighbours 8 In at 3.27 Å, 6 Y at 3.78 Å
Y ×4 at 0.5000 0.5000 0.0000; neighbours 8 In at 3.27 Å, 6 Pr at 3.78 Å
In ×8 at 0.7500 0.2500 0.7500; neighbours 4 Pr at 3.27 Å, 4 Y at 3.27 Å
Volume 108.0 Å³ per formula unit, formation energy −0.608 eV/atom

Nd3Br
Space group P-6m2 (No. 187), 4 atoms in the conventional cell
Cell: a = 3.652 Å, c = 10.404 Å
Nd ×2 at 0.6667 0.3333 0.7205; neighbours 3 Br at 3.12 Å, 3 Nd at 3.59 Å
Nd ×1 at 0.0000 0.0000 0.0000; neighbours 12 Nd at 3.59–3.65 Å
Br ×1 at 0.0000 0.0000 0.5000; neighbours 6 Nd at 3.12 Å
Volume 120.2 Å³ per formula unit, formation energy −0.698 eV/atom

BaPd2
Space group Fd-3m (No. 227), 24 atoms in the conventional cell, origin choice 2
Cell: a = 7.937 Å
Ba ×8 at 0.3750 0.3750 0.3750; neighbours 12 Pd at 3.29 Å, 4 Ba at 3.44 Å
Pd ×16 at 0.0000 0.0000 0.0000; neighbours 6 Pd at 2.81 Å, 6 Ba at 3.29 Å
Volume 62.5 Å³ per formula unit, formation energy −0.642 eV/atom

* * *

## Crystal structures (±5 kJ/mol per atom)

Pb3Fe2WO9
Space group Cm (No. 8), 30 atoms in the conventional cell
Cell: a = 9.728 Å, b = 5.614 Å, c = 6.896 Å, β = 90.80 °
Fe ×2 at 0.3377 0.0000 0.8229
Fe ×2 at 0.0101 0.0000 0.4952
Pb ×2 at 0.1931 0.5000 0.6403
Pb ×2 at 0.3643 0.0000 0.3504
Pb ×2 at 0.0094 0.0000 0.9454
W ×2 at 0.1688 0.5000 0.1570
O ×4 at 0.4059 0.2598 0.6704
O ×2 at 0.1587 0.0000 0.6861
O ×4 at 0.0744 0.2665 0.3372
O ×4 at 0.2416 0.7456 0.0157
O ×2 at 0.3171 0.5000 0.3412
O ×2 at 0.4979 0.0000 0.0146
Volume 188.3 Å³ per formula unit, formation energy -2362 kJ/mol

Eu2AuGe3
Space group Fmmm (No. 69), 48 atoms in the conventional cell
Cell: a = 8.557 Å, b = 8.885 Å, c = 14.809 Å
Eu ×8 at 0.5000 0.7479 0.0000
Eu ×8 at 0.2500 0.7500 0.7500
Ge ×8 at 0.5000 0.0000 0.6651
Ge ×16 at 0.7486 0.0000 0.5825
Au ×8 at 0.0000 0.0000 0.6666
Volume 140.7 Å³ per formula unit, formation energy -403 kJ/mol

MgCd2
Space group P-6m2 (No. 187), 6 atoms in the conventional cell
Cell: a = 3.193 Å, c = 14.357 Å
Mg ×2 at 0.3333 0.6667 0.1668
Cd ×1 at 0.3333 0.6667 0.5000
Cd ×2 at 0.0000 0.0000 0.3321
Cd ×1 at 0.0000 0.0000 0.0000
Volume 63.4 Å³ per formula unit, formation energy -7 kJ/mol

CuCe3SnSe7
Space group P6_3 (No. 173), 24 atoms in the conventional cell
Cell: a = 10.598 Å, c = 6.195 Å
Ce ×6 at 0.3555 0.2212 0.2517
Cu ×2 at 0.0000 0.0000 0.2193
Sn ×2 at 0.6667 0.3333 0.8322
Se ×2 at 0.6667 0.3333 0.4334
Se ×6 at 0.0986 0.2573 0.2328
Se ×6 at 0.9147 0.4276 0.0008
Volume 301.3 Å³ per formula unit, formation energy -1863 kJ/mol

TbSeClO3
Space group Pnma (No. 62), 24 atoms in the conventional cell
Cell: a = 7.187 Å, b = 6.968 Å, c = 8.839 Å
Tb ×4 at 0.1082 0.2500 0.0393
Se ×4 at 0.7909 0.7500 0.3674
Cl ×4 at 0.0528 0.7500 0.6815
O ×8 at 0.6443 0.5741 0.4320
O ×4 at 0.7537 0.2500 0.6826
Volume 110.7 Å³ per formula unit, formation energy -1316 kJ/mol

Tb2SiO5
Space group P2_1/c (No. 14), 32 atoms in the conventional cell
Cell: a = 9.047 Å, b = 6.937 Å, c = 6.693 Å, β = 106.85 °
Tb ×4 at 0.8828 0.6429 0.5763
Tb ×4 at 0.5252 0.6252 0.7342
Si ×4 at 0.7984 0.0877 0.5351
O ×4 at 0.7936 0.5707 0.8503
O ×4 at 0.0991 0.7749 0.9614
O ×4 at 0.6157 0.8807 0.9453
O ×4 at 0.3856 0.8635 0.5065
O ×4 at 0.8703 0.9551 0.7395
Volume 100.5 Å³ per formula unit, formation energy -2862 kJ/mol